## Crystal structures of Na2V3O7 (computed, from a machine-learned potential, ±7 meV/atom)

A) P-31c, 160.7 Å³ per formula unit, energy above the lowest 1 meV/atom; a = 10.835 Å, c = 9.486 Å
   Na: 6 O at 2.33–2.86 Å
   V: 5 O at 1.63–1.99 Å
   O: 1 to 3 V at 1.63–1.99 Å, 1 to 4 Na at 2.33–2.86 Å

B) P-3, 160.9 Å³ per formula unit, energy above the lowest 0 meV/atom; a = 10.833 Å, c = 9.497 Å
   Na: 5 to 6 O at 2.31–2.56 Å
   V: 5 O at 1.63–1.99 Å
   O: 1 to 3 V at 1.63–1.99 Å, 1 to 3 Na at 2.31–2.56 Å

---

## Crystal structures of Na2VO3 (±4 kJ/mol)

A) Fdd2, 63.6 Å³ per formula unit, relative energy 28.1 kJ/mol
   Na: 6 O at 2.23–2.49 Å
   Na: 6 O at 2.21–2.41 Å
   V: 6 O at 1.80–2.25 Å
   O: 2 V at 1.86–2.10 Å, 4 Na at 2.27–2.41 Å
   O: 2 V at 1.97 Å, 4 Na at 2.21–2.49 Å
   O: 2 V at 1.80–2.25 Å, 4 Na at 2.23–2.39 Å
B) Cmc2_1, 82.5 Å³ per formula unit, relative energy 15.2 kJ/mol
   Na: 5 O at 2.30–2.52 Å
   V: 4 O at 1.73–1.88 Å
   O: 2 V at 1.88 Å, 2 Na at 2.31 Å
   O: 1 V at 1.73 Å, 4 Na at 2.30–2.52 Å
C) Pnma, 72.5 Å³ per formula unit, relative energy 0.0 kJ/mol
   Na: 6 O at 2.33–2.61 Å
   V: 5 O at 1.68–1.94 Å
   O: 1 V at 1.68 Å, 4 Na at 2.33–2.61 Å
   O: 2 V at 1.92–1.94 Å, 4 Na at 2.33–2.56 Å

---

## Crystal structures of Na2VO4 (±1.1 kcal/mol)

a) P-1, 99.7 Å³ per formula unit, relative energy 0.0 kcal/mol; a = 6.666 Å, b = 7.340 Å, c = 8.475 Å, α = 85.4 °, β = 85.8 °, γ = 75.1 °
   Na: 5 to 6 O at 2.22–2.76 Å
   V: 4 O at 1.66–1.85 Å
   O: 0 to 2 V at 1.66–1.85 Å, 2 to 3 Na at 2.22–2.76 Å, 0 to 1 O at 1.20 Å
b) P2_1/c, 95.2 Å³ per formula unit, relative energy 3.6 kcal/mol; a = 8.574 Å, b = 8.556 Å, c = 10.660 Å, β = 103.0 °
   Na: 5 to 7 O at 2.22–2.99 Å
   V: 4 to 5 O at 1.66–1.90 Å
   O: 1 to 2 V at 1.66–1.90 Å, 2 to 4 Na at 2.22–2.99 Å, 0 to 1 O at 1.48 Å